Mg6CdBi polymorphs (calculated, from a machine-learned potential, ±7 meV/atom)

a) Amm2, 184.7 Å³ per formula unit, relative energy 0 meV/atom; a = 5.281 Å, b = 6.249 Å, c = 11.190 Å
   Mg (0.500, 0.248, 0.087): 2 Cd at 2.98–3.43 Å, 8 Mg at 3.10–3.32 Å, 2 Bi at 3.16 Å
   Mg (0.500, 0.000, 0.333): 2 Cd at 3.14 Å, 10 Mg at 3.15–3.26 Å
   Mg (0.000, 0.747, 0.407): 8 Mg at 3.09–3.32 Å, 2 Cd at 3.11 Å, 2 Bi at 3.18–3.23 Å
   Mg (0.000, 0.000, 0.165): 2 Bi at 3.13 Å, 10 Mg at 3.14–3.27 Å
   Cd (0.500, 0.500, 0.359): 10 Mg at 2.98–3.43 Å, 2 Bi at 3.50 Å
   Bi (0.000, 0.500, 0.154): 10 Mg at 3.13–3.23 Å, 2 Cd at 3.50 Å

b) Amm2, 184.9 Å³ per formula unit, relative energy 7 meV/atom; a = 5.120 Å, b = 6.705 Å, c = 10.773 Å
   Mg (0.000, 0.749, 0.087): 2 Cd at 3.13–3.21 Å, 8 Mg at 3.16–3.36 Å, 2 Bi at 3.17 Å
   Mg (0.500, 0.764, 0.916): 7 Mg at 3.09–3.26 Å, 2 Cd at 3.14 Å, 2 Bi at 3.23 Å
   Mg (0.500, 0.500, 0.164): 10 Mg at 3.14–3.35 Å, 2 Cd at 3.14 Å
   Mg (0.500, 0.500, 0.662): 10 Mg at 3.09–3.35 Å, 2 Bi at 3.18 Å
   Cd (0.000, 0.500, 0.333): 10 Mg at 3.13–3.21 Å, 2 Bi at 3.35 Å
   Bi (0.000, 0.500, 0.836): 10 Mg at 3.17–3.23 Å, 2 Cd at 3.35 Å

Mg6CdBiO8 polymorphs

a) Pm, 196.7 Å³ per formula unit, relative energy 0 meV/atom; a = 4.058 Å, b = 4.159 Å, c = 11.655 Å, β = 91.1 °
   Mg: 5 to 6 O at 2.03–2.35 Å
   Cd: 5 O at 2.16–2.38 Å
   Bi: 3 O at 2.20–2.25 Å
   O: 0 to 6 Mg at 2.03–2.35 Å, 0 to 2 Cd at 2.16–2.38 Å, 0 to 2 Bi at 2.20–2.25 Å
b) Cm, 206.7 Å³ per formula unit, relative energy 89 meV/atom; a = 5.992 Å, b = 5.992 Å, c = 11.515 Å, β = 90.4 °
   Mg: 5 to 6 O at 1.98–2.23 Å
   Cd: 6 O at 2.12–2.34 Å
   Bi: 4 O at 2.30–2.32 Å
   O: 3 to 6 Mg at 1.98–2.23 Å, 0 to 2 Cd at 2.12–2.34 Å, 0 to 2 Bi at 2.30–2.32 Å

Mg6CdCO8 polymorphs (±10 kJ/mol)

A) Cm, 167.2 Å³ per formula unit, relative energy 137.9 kJ/mol; a = 5.795 Å, b = 5.859 Å, c = 9.847 Å, β = 90.4 °
   Mg: 5 to 6 O at 2.03–2.19 Å
   Cd: 5 O at 2.18–2.24 Å
   C: 3 O at 1.45–1.55 Å
   O: 0 to 1 C at 1.45–1.55 Å, 3 to 6 Mg at 2.03–2.19 Å, 0 to 2 Cd at 2.18–2.24 Å
B) C2, 163.0 Å³ per formula unit, relative energy 0.0 kJ/mol; a = 5.926 Å, b = 5.790 Å, c = 9.509 Å, β = 92.5 °
   Mg: 5 to 6 O at 2.05–2.29 Å
   Cd: 6 O at 2.14–2.54 Å
   C: 2 O at 1.32 Å
   O: 1 to 6 Mg at 2.05–2.29 Å, 0 to 2 Cd at 2.14–2.54 Å, 0 to 1 C at 1.32 Å

Mg6CdCoO8 polymorphs (±2 kcal/mol)

1) P4/mmm, 157.2 Å³ per formula unit, energy above the lowest 0.0 kcal/mol; a = 4.290 Å, c = 8.539 Å
   Mg: 6 O at 2.00–2.18 Å
   Cd: 6 O at 2.15–2.27 Å
   Co: 6 O at 2.15 Å
   O: 2 to 6 Mg at 2.00–2.18 Å, 0 to 2 Co at 2.15 Å, 0 to 2 Cd at 2.15–2.27 Å
2) P4/mmm, 157.5 Å³ per formula unit, energy above the lowest 0.5 kcal/mol; a = 4.294 Å, c = 8.541 Å
   Mg: 6 O at 2.08–2.19 Å
   Cd: 6 O at 2.15–2.26 Å
   Co: 6 O at 2.02–2.15 Å
   O: 0 to 2 Co at 2.02–2.15 Å, 4 to 6 Mg at 2.08–2.19 Å, 0 to 2 Cd at 2.15–2.26 Å

Mg6CdFeO8 polymorphs (±10 kJ/mol)

a) P4/mmm, 158.6 Å³ per formula unit, relative energy 4.2 kJ/mol; a = 4.313 Å, c = 8.525 Å
   Mg: 6 O at 2.08–2.18 Å
   Cd: 6 O at 2.16–2.25 Å
   Fe: 6 O at 2.01–2.16 Å
   O: 0 to 2 Fe at 2.01–2.16 Å, 4 to 6 Mg at 2.08–2.18 Å, 0 to 2 Cd at 2.16–2.25 Å
b) P4/mmm, 158.2 Å³ per formula unit, relative energy 0.0 kJ/mol; a = 4.295 Å, c = 8.574 Å
   Mg: 6 O at 2.01–2.20 Å
   Cd: 6 O at 2.15–2.28 Å
   Fe: 6 O at 2.15–2.18 Å
   O: 2 to 6 Mg at 2.01–2.20 Å, 0 to 2 Fe at 2.15–2.18 Å, 0 to 2 Cd at 2.15–2.28 Å

Mg6CdHfO8 polymorphs (±7 meV/atom)

1) P4/mmm, 168.1 Å³ per formula unit, relative energy 0 meV/atom
   Hf: 6 O at 2.18–2.31 Å
   Mg: 6 O at 2.01–2.35 Å
   Cd: 6 O at 2.18–2.41 Å
   O: 2 to 6 Mg at 2.01–2.35 Å, 0 to 2 Cd at 2.18–2.41 Å, 0 to 2 Hf at 2.18–2.31 Å

2) P4/mmm, 170.9 Å³ per formula unit, relative energy 22 meV/atom
   Hf: 6 O at 2.09–2.19 Å
   Mg: 6 O at 2.15–2.29 Å
   Cd: 6 O at 2.19–2.34 Å
   O: 0 to 2 Hf at 2.09–2.19 Å, 4 to 6 Mg at 2.15–2.29 Å, 0 to 2 Cd at 2.19–2.34 Å